# CoSe2 polymorphs (calculated, from a machine-learned potential, ±1.9 kJ/mol)

a) Fd-3m, 55.3 Å³ per formula unit, relative energy 28.3 kJ/mol; a = 9.600 Å; origin choice 2
   Co (0.000, 0.000, 0.000): 6 Se at 2.36 Å
   Se (0.504, 0.246, 0.504): 3 Co at 2.36 Å
b) Pa-3, 49.9 Å³ per formula unit, relative energy 0.0 kJ/mol; a = 5.843 Å
   Co (0.500, 0.500, 0.500): 6 Se at 2.43 Å
   Se (0.881, 0.881, 0.881): 1 Se at 2.42 Å, 3 Co at 2.43 Å
c) Pnnm, 51.2 Å³ per formula unit, relative energy 3.1 kJ/mol; a = 4.827 Å, b = 5.827 Å, c = 3.637 Å
   Co (0.500, 0.500, 0.500): 6 Se at 2.40–2.42 Å
   Se (0.705, 0.875, 0.500): 3 Co at 2.40–2.42 Å, 1 Se at 2.46 Å

---

# CoSeO4 polymorphs (±7 meV/atom)

a) Pnma, 73.2 Å³ per formula unit, relative energy 0 meV/atom; a = 8.998 Å, b = 6.703 Å, c = 4.857 Å
   Co (0.000, 0.500, 0.500): 6 O at 1.99–2.23 Å
   Se (0.181, 0.250, 0.977): 4 O at 1.62–1.66 Å
   O (0.377, 0.750, 0.799): 1 Se at 1.65 Å, 2 Co at 2.23 Å
   O (0.864, 0.250, 0.557): 1 Se at 1.66 Å, 2 Co at 2.09 Å
   O (0.125, 0.455, 0.833): 1 Se at 1.62 Å, 1 Co at 1.99 Å
b) Cmcm, 71.5 Å³ per formula unit, relative energy 0 meV/atom; a = 5.426 Å, b = 8.086 Å, c = 6.522 Å
   Co (0.500, 0.500, 0.500): 6 O at 2.01–2.14 Å
   Se (0.500, 0.853, 0.750): 4 O at 1.62–1.66 Å
   O (0.500, 0.747, 0.961): 1 Se at 1.62 Å, 1 Co at 2.01 Å
   O (0.253, 0.026, 0.250): 1 Se at 1.66 Å, 2 Co at 2.14 Å

---

# CoSeO5 polymorphs

a) C2/c, 79.0 Å³ per formula unit, energy above the lowest 0 meV/atom
   Co: 6 O at 1.80–1.91 Å
   Se: 4 O at 1.64 Å
   O: 1 Se at 1.65 Å, 1 Co at 1.91 Å
   O: 2 Co at 1.80 Å
   O: 1 Se at 1.64 Å, 1 Co at 1.91 Å

b) P2_1/c, 92.3 Å³ per formula unit, energy above the lowest 304 meV/atom
   Co: 6 O at 1.68–2.20 Å
   Se: 3 O at 1.68–1.75 Å
   O: 1 Se at 1.68 Å, 1 Co at 2.06 Å
   O: 1 Se at 1.75 Å, 2 Co at 1.96–2.20 Å
   O: 1 Se at 1.71 Å, 1 Co at 1.90 Å
   O: 1 Co at 1.71 Å
   O: 1 Co at 1.68 Å

---

# CoSi2O6 polymorphs

1) P1, 98.2 Å³ per formula unit, relative energy 19 meV/atom; a = 5.273 Å, b = 6.272 Å, c = 6.343 Å, α = 84.1 °, β = 75.4 °, γ = 75.6 °
   Co: 6 O at 1.79–2.11 Å
   Si: 4 O at 1.60–1.66 Å
   O: 1 to 2 Si at 1.60–1.66 Å, 0 to 2 Co at 1.79–2.11 Å

2) C2/c, 93.0 Å³ per formula unit, relative energy 0 meV/atom; a = 9.218 Å, b = 8.241 Å, c = 5.224 Å, β = 110.4 °
   Co: 6 O at 1.79–1.94 Å
   Si: 4 O at 1.59–1.67 Å
   O: 1 to 2 Si at 1.59–1.67 Å, 0 to 2 Co at 1.79–1.94 Å

3) Pbca, 120.1 Å³ per formula unit, relative energy 32 meV/atom; a = 4.921 Å, b = 18.144 Å, c = 10.760 Å
   Co: 4 O at 1.76–1.79 Å
   Si: 4 O at 1.61 Å
   O: 1 to 2 Si at 1.61 Å, 0 to 1 Co at 1.76–1.79 Å

---

# CoSiO4 polymorphs (±0.9 kcal/mol)

A) Pna2_1, 107.8 Å³ per formula unit, energy above the lowest 2.1 kcal/mol; a = 9.653 Å, b = 8.399 Å, c = 5.320 Å
   Co: 4 O at 1.77 Å
   Si: 4 O at 1.62 Å
   O: 1 Si at 1.62 Å, 1 Co at 1.77 Å

B) P1, 72.7 Å³ per formula unit, energy above the lowest 0.0 kcal/mol; a = 9.889 Å, b = 10.115 Å, c = 10.401 Å, α = 107.5 °, β = 111.1 °, γ = 101.0 °
   Co: 4 to 6 O at 1.76–2.17 Å
   Si: 4 O at 1.56–1.76 Å
   O: 0 to 2 Si at 1.56–1.76 Å, 0 to 2 Co at 1.76–2.17 Å, 0 to 1 O at 1.20–1.46 Å

---

# CoSmO3 polymorphs (±7 meV/atom)

a) Pnma, 52.4 Å³ per formula unit, relative energy 0 meV/atom; a = 5.376 Å, b = 7.444 Å, c = 5.235 Å
   Sm (0.557, 0.750, 0.512): 10 O at 2.27–3.13 Å
   Co (0.000, 0.500, 0.500): 6 O at 1.92–1.94 Å
   O (0.982, 0.750, 0.415): 2 Co at 1.92 Å, 4 Sm at 2.27–3.13 Å
   O (0.796, 0.544, 0.798): 2 Co at 1.94 Å, 3 Sm at 2.30–2.58 Å

b) Pm-3m, 51.2 Å³ per formula unit, relative energy 145 meV/atom; a = 3.713 Å
   Sm (0.000, 0.000, 0.000): 12 O at 2.63 Å
   Co (0.500, 0.500, 0.500): 6 O at 1.86 Å
   O (0.000, 0.500, 0.500): 2 Co at 1.86 Å, 4 Sm at 2.63 Å